## Ba2ENbO6, E = La, Ce, Gd, Dy, Ho, Er, Tm, Yb and Lu, space group Fm-3m (No. 225) (computed, machine-learned potential, ±3 kJ/mol per atom)

Ba2LaNbO6: a 8.655 Å; volume per formula unit 162.1 Å³; formation energy -3184 kJ/mol. Ba2CeNbO6: a 8.601 Å; volume per formula unit 159.1 Å³; formation energy -3217 kJ/mol. Ba2GdNbO6: a 8.473 Å; volume per formula unit 152.1 Å³; formation energy -3276 kJ/mol. Ba2DyNbO6: a 8.428 Å; volume per formula unit 149.7 Å³; formation energy -3316 kJ/mol. Ba2HoNbO6: a 8.410 Å; volume per formula unit 148.7 Å³; formation energy -3327 kJ/mol. Ba2ErNbO6: a 8.393 Å; volume per formula unit 147.8 Å³; formation energy -3339 kJ/mol. Ba2TmNbO6: a 8.376 Å; volume per formula unit 146.9 Å³; formation energy -3345 kJ/mol. Ba2YbNbO6: a 8.357 Å; volume per formula unit 145.9 Å³; formation energy -3285 kJ/mol. Ba2LuNbO6: a 8.344 Å; volume per formula unit 145.2 Å³; formation energy -3348 kJ/mol.

## Ba2TNbO6, T = Sc, Y and La, space group Fm-3m (No. 225) (±0.03 eV/atom)

compound   a (Å)  energy of formation (eV/atom)
Ba2ScNbO6  8.194  -3.494
Ba2YNbO6   8.414  -3.457
Ba2LaNbO6  8.655  -3.300

## Ba2LN2, L = Mn, Fe, Co and Zn, space group I4/mmm (No. 139) (±1.2 kcal/mol per atom)

| compound | a (Å) | c (Å) | volume per formula unit (Å³) | L–N distance (Å) | formation energy from the elements (kcal/mol) |
| --- | --- | --- | --- | --- | --- |
| Ba2MnN2 | 4.088 | 13.335 | 111.4 | 1.83 | -57 |
| Ba2FeN2 | 4.076 | 13.013 | 108.1 | 1.76 | -51 |
| Ba2CoN2 | 4.070 | 12.788 | 105.9 | 1.74 | -54 |
| Ba2ZnN2 | 4.134 | 13.017 | 111.2 | 1.84 | -63 |

## Ba2Cu4JO8, J = Gd, Ho, Er and Tm, space group Cmmm (No. 65) (±0.03 eV per atom)

| compound | a (Å) | b (Å) | c (Å) | volume per formula unit (Å³) | J–O distance (Å) | energy of formation (eV per formula unit) |
| --- | --- | --- | --- | --- | --- | --- |
| Ba2Cu4GdO8 | 3.862 | 27.104 | 3.845 | 201.2 | 2.40 | -28.97 |
| Ba2Cu4HoO8 | 3.854 | 27.040 | 3.826 | 199.3 | 2.37 | -29.16 |
| Ba2Cu4ErO8 | 3.851 | 27.035 | 3.821 | 198.9 | 2.37 | -29.18 |
| Ba2Cu4TmO8 | 3.847 | 27.020 | 3.816 | 198.3 | 2.36 | -29.15 |